Crystal structures (computed, from a machine-learned potential, ±0.03 eV per atom)

NaLi2MnCPO7
Space group P1 (No. 1), 26 atoms in the conventional cell
Cell: a = 5.020 Å, b = 6.584 Å, c = 8.628 Å, α = 95.84 °, β = 91.43 °, γ = 92.31 °
Na ×1 at 0.7364 0.2699 0.9082; neighbours 6 O at 2.22–2.65 Å
Na ×1 at 0.7558 0.4775 0.2514; neighbours 7 O at 2.31–3.00 Å
Li ×1 at 0.2099 0.0813 0.7017; neighbours 4 O at 1.94–2.05 Å
Li ×1 at 0.2091 0.5394 0.7799; neighbours 5 O at 2.07–2.48 Å
Li ×1 at 0.7908 0.9312 0.2883; neighbours 4 O at 1.96–2.05 Å
Li ×1 at 0.2718 0.8098 0.0888; neighbours 3 O at 1.97–2.00 Å
Mn ×1 at 0.2304 0.2282 0.3465; neighbours 6 O at 2.07–2.33 Å
Mn ×1 at 0.7805 0.7541 0.6455; neighbours 6 O at 2.08–2.66 Å
P ×1 at 0.7233 0.2440 0.5779; neighbours 4 O at 1.53 Å
P ×1 at 0.2939 0.7458 0.4183; neighbours 4 O at 1.52–1.55 Å
C ×1 at 0.7343 0.7415 0.9636; neighbours 3 O at 1.28 Å
C ×1 at 0.2468 0.2489 0.0390; neighbours 3 O at 1.28–1.29 Å
O ×1 at 0.2644 0.2833 0.8948; neighbours 1 C at 1.29 Å, 2 Li at 2.03–2.07 Å, 2 Na at 2.37–2.65 Å
O ×1 at 0.9828 0.7350 0.9318; neighbours 1 C at 1.29 Å, 2 Li at 1.97–2.12 Å, 1 Mn at 2.66 Å
O ×1 at 0.5563 0.7348 0.8524; neighbours 1 C at 1.29 Å, 1 Mn at 2.15 Å, 1 Li at 2.16 Å
O ×1 at 0.8109 0.0764 0.6784; neighbours 1 P at 1.54 Å, 1 Li at 2.01 Å, 1 Mn at 2.11 Å, 1 Na at 2.29 Å
O ×1 at 0.8503 0.4434 0.6593; neighbours 1 P at 1.53 Å, 1 Li at 2.10 Å, 1 Mn at 2.10 Å, 1 Na at 2.60 Å
O ×1 at 0.4167 0.2505 0.5729; neighbours 1 P at 1.54 Å, 1 Li at 1.94 Å, 1 Mn at 2.13 Å
O ×1 at 0.1972 0.7925 0.5855; neighbours 1 P at 1.54 Å, 2 Li at 2.05–2.48 Å, 1 Mn at 2.18 Å
O ×1 at 0.8137 0.2030 0.4094; neighbours 1 P at 1.53 Å, 1 Li at 1.98 Å, 1 Mn at 2.18 Å, 1 Na at 2.39 Å
O ×1 at 0.6019 0.7540 0.4250; neighbours 1 P at 1.54 Å, 1 Li at 1.97 Å, 1 Mn at 2.08 Å, 1 Na at 2.40 Å
O ×1 at 0.1904 0.5389 0.3420; neighbours 1 P at 1.52 Å, 1 Mn at 2.07 Å, 2 Na at 2.31–3.00 Å
O ×1 at 0.1954 0.9037 0.3103; neighbours 1 P at 1.55 Å, 2 Li at 2.00–2.05 Å, 1 Mn at 2.13 Å
O ×1 at 0.4591 0.2339 0.1230; neighbours 1 C at 1.29 Å, 1 Mn at 2.27 Å, 2 Na at 2.32–2.37 Å
O ×1 at 0.0214 0.2257 0.1016; neighbours 1 C at 1.28 Å, 2 Na at 2.22–2.45 Å, 1 Mn at 2.33 Å
O ×1 at 0.6566 0.7534 0.1046; neighbours 1 C at 1.28 Å, 2 Li at 1.96–1.99 Å, 1 Na at 2.38 Å
Volume 141.7 Å³ per formula unit, formation energy −30.04 eV per formula unit

NaLi2MnCPO7
Space group P2_1 (No. 4), 26 atoms in the conventional cell
Cell: a = 5.005 Å, b = 6.597 Å, c = 8.527 Å, β = 95.45 °
Na ×2 at 0.2758 0.0129 0.2398; neighbours 6 O at 2.31–2.71 Å
Li ×2 at 0.8003 0.2617 0.3987; neighbours 4 O at 1.89–2.16 Å
Li ×2 at 0.2714 0.4797 0.2332; neighbours 5 O at 2.08–2.24 Å
Mn ×2 at 0.7823 0.7417 0.1548; neighbours 6 O at 2.12–2.42 Å
P ×2 at 0.7331 0.2494 0.0951; neighbours 4 O at 1.52–1.55 Å
C ×2 at 0.6732 0.7510 0.4557; neighbours 3 O at 1.28–1.29 Å
O ×2 at 0.4097 0.2752 0.4079; neighbours 1 C at 1.28 Å, 2 Li at 1.97–2.08 Å, 1 Na at 2.31 Å
O ×2 at 0.9227 0.7528 0.4344; neighbours 1 C at 1.28 Å, 1 Li at 1.89 Å, 1 Mn at 2.42 Å
O ×2 at 0.5009 0.7248 0.3342; neighbours 1 C at 1.29 Å, 1 Li at 2.12 Å, 1 Mn at 2.18 Å, 1 Na at 2.31 Å
O ×2 at 0.8013 0.0612 0.1979; neighbours 1 P at 1.54 Å, 1 Mn at 2.14 Å, 1 Li at 2.16 Å, 2 Na at 2.39–2.71 Å
O ×2 at 0.8603 0.4260 0.1944; neighbours 1 P at 1.54 Å, 2 Li at 2.08 Å, 1 Mn at 2.14 Å
O ×2 at 0.4253 0.2775 0.0724; neighbours 1 P at 1.55 Å, 1 Li at 2.11 Å, 1 Mn at 2.12 Å, 1 Na at 2.42 Å
O ×2 at 0.1637 0.7362 0.0672; neighbours 1 P at 1.52 Å, 1 Mn at 2.12 Å, 1 Li at 2.24 Å, 1 Na at 2.38 Å
Volume 140.1 Å³ per formula unit, formation energy −30.14 eV per formula unit

Na2LiMnCPO7
Space group P1 (No. 1), 52 atoms in the conventional cell
Cell: a = 6.679 Å, b = 8.751 Å, c = 10.084 Å, α = 91.22 °, β = 90.05 °, γ = 91.58 °
Na ×1 at 0.2280 0.0842 0.1189; neighbours 6 O at 2.21–2.68 Å
Na ×1 at 0.2640 0.0875 0.6186; neighbours 6 O at 2.27–2.69 Å
Na ×1 at 0.9897 0.2498 0.3771; neighbours 7 O at 2.23–2.93 Å
Na ×1 at 0.4937 0.2522 0.3722; neighbours 7 O at 2.24–3.01 Å
Na ×1 at 0.9858 0.2471 0.8694; neighbours 7 O at 2.34–2.79 Å
Na ×1 at 0.5057 0.7511 0.1291; neighbours 7 O at 2.33–2.72 Å
Na ×1 at 0.5095 0.7515 0.6229; neighbours 7 O at 2.29–2.87 Å
Na ×1 at 0.0065 0.7538 0.6233; neighbours 7 O at 2.27–3.03 Å
Li ×1 at 0.4457 0.2911 0.8880; neighbours 4 O at 2.00–2.21 Å
Li ×1 at 0.9748 0.7218 0.1181; neighbours 4 O at 2.05–2.15 Å
Li ×1 at 0.7658 0.8933 0.3791; neighbours 4 O at 1.99–2.20 Å
Li ×1 at 0.7541 0.8947 0.8830; neighbours 4 O at 1.96–2.26 Å
Mn ×1 at 0.7394 0.3580 0.1070; neighbours 5 O at 2.09–2.15 Å
Mn ×1 at 0.7448 0.3692 0.6129; neighbours 5 O at 2.06–2.16 Å
Mn ×1 at 0.2512 0.6409 0.3855; neighbours 6 O at 2.09–2.28 Å
Mn ×1 at 0.2487 0.6515 0.8900; neighbours 6 O at 2.12–2.30 Å
P ×1 at 0.2376 0.4162 0.1412; neighbours 4 O at 1.53 Å
P ×1 at 0.2498 0.4156 0.6455; neighbours 4 O at 1.53–1.55 Å
P ×1 at 0.7550 0.5919 0.3506; neighbours 4 O at 1.53–1.55 Å
P ×1 at 0.7463 0.5919 0.8570; neighbours 4 O at 1.54 Å
C ×1 at 0.7679 0.0392 0.1371; neighbours 3 O at 1.28–1.30 Å
C ×1 at 0.7503 0.0484 0.6400; neighbours 3 O at 1.28 Å
C ×1 at 0.2496 0.9392 0.3641; neighbours 3 O at 1.28 Å
C ×1 at 0.2696 0.9536 0.8661; neighbours 3 O at 1.28 Å
O ×1 at 0.2359 0.0839 0.3521; neighbours 1 C at 1.28 Å, 4 Na at 2.23–2.69 Å
O ×1 at 0.2722 0.0996 0.8556; neighbours 1 C at 1.28 Å, 1 Li at 2.03 Å, 3 Na at 2.34–2.68 Å
O ×1 at 0.7789 0.0636 0.0126; neighbours 1 C at 1.28 Å, 1 Li at 1.96 Å, 1 Na at 2.56 Å
O ×1 at 0.7481 0.0650 0.5131; neighbours 1 C at 1.29 Å, 1 Li at 2.00 Å, 2 Na at 2.66–2.80 Å
O ×1 at 0.7321 0.1513 0.2190; neighbours 1 C at 1.30 Å, 1 Mn at 2.15 Å, 2 Na at 2.39–2.47 Å
O ×1 at 0.7370 0.1646 0.7190; neighbours 1 C at 1.28 Å, 1 Mn at 2.10 Å, 1 Na at 2.34 Å
O ×1 at 0.0527 0.3198 0.0975; neighbours 1 P at 1.54 Å, 1 Mn at 2.13 Å, 3 Na at 2.41–2.93 Å
O ×1 at 0.4203 0.3306 0.0870; neighbours 1 P at 1.54 Å, 1 Li at 2.04 Å, 1 Mn at 2.15 Å, 2 Na at 2.51–3.01 Å
O ×1 at 0.0609 0.3212 0.6061; neighbours 1 P at 1.54 Å, 1 Mn at 2.16 Å, 3 Na at 2.42–2.79 Å
O ×1 at 0.4298 0.3260 0.5954; neighbours 1 P at 1.53 Å, 1 Mn at 2.13 Å, 2 Na at 2.35–2.37 Å
O ×1 at 0.2482 0.4240 0.2940; neighbours 1 P at 1.54 Å, 1 Mn at 2.09 Å, 2 Na at 2.40–2.43 Å
O ×1 at 0.7476 0.4314 0.4091; neighbours 1 P at 1.53 Å, 1 Mn at 2.14 Å, 2 Na at 2.30 Å
O ×1 at 0.2594 0.4313 0.7992; neighbours 1 P at 1.55 Å, 1 Li at 2.00 Å, 1 Mn at 2.12 Å, 1 Na at 2.52 Å
O ×1 at 0.7280 0.4274 0.9075; neighbours 1 P at 1.54 Å, 1 Mn at 2.12 Å, 1 Li at 2.21 Å, 1 Na at 2.39 Å
O ×1 at 0.2313 0.5804 0.0913; neighbours 1 P at 1.53 Å, 1 Mn at 2.14 Å, 1 Li at 2.15 Å, 1 Na at 2.36 Å
O ×1 at 0.7660 0.5740 0.1977; neighbours 1 P at 1.55 Å, 1 Li at 2.05 Å, 1 Mn at 2.09 Å, 1 Na at 2.47 Å
O ×1 at 0.2498 0.5766 0.5893; neighbours 1 P at 1.53 Å, 1 Mn at 2.14 Å, 2 Na at 2.30 Å
O ×1 at 0.7585 0.5815 0.7046; neighbours 1 P at 1.54 Å, 1 Mn at 2.06 Å, 2 Na at 2.37–2.42 Å
O ×1 at 0.5718 0.6862 0.3880; neighbours 1 P at 1.54 Å, 1 Mn at 2.17 Å, 1 Li at 2.20 Å, 2 Na at 2.46–2.72 Å
O ×1 at 0.9359 0.6885 0.4002; neighbours 1 P at 1.53 Å, 1 Mn at 2.16 Å, 1 Li at 2.16 Å, 1 Na at 2.35 Å
O ×1 at 0.5682 0.6897 0.8980; neighbours 1 P at 1.54 Å, 1 Mn at 2.15 Å, 1 Li at 2.16 Å, 2 Na at 2.42–2.87 Å
O ×1 at 0.9310 0.6821 0.9121; neighbours 1 P at 1.54 Å, 2 Li at 2.12–2.26 Å, 1 Mn at 2.16 Å, 1 Na at 3.03 Å
O ×1 at 0.2522 0.8505 0.2611; neighbours 1 C at 1.28 Å, 1 Mn at 2.24 Å, 2 Na at 2.33–2.53 Å
O ×1 at 0.2574 0.8658 0.7616; neighbours 1 C at 1.29 Å, 1 Mn at 2.30 Å, 3 Na at 2.36–2.44 Å
O ×1 at 0.2603 0.8806 0.4796; neighbours 1 C at 1.29 Å, 3 Na at 2.27–2.51 Å, 1 Mn at 2.28 Å
O ×1 at 0.2756 0.8905 0.9794; neighbours 1 C at 1.28 Å, 2 Na at 2.21–2.51 Å, 1 Mn at 2.26 Å
O ×1 at 0.7923 0.9051 0.1833; neighbours 1 C at 1.29 Å, 2 Li at 1.99–2.13 Å, 1 Na at 2.37 Å
O ×1 at 0.7648 0.9153 0.6899; neighbours 1 C at 1.28 Å, 1 Li at 1.96 Å, 2 Na at 2.27–2.29 Å
Volume 147.3 Å³ per formula unit, formation energy −29.89 eV per formula unit

Na3Li3Mn2C2P2O14
Space group P1 (No. 1), 52 atoms in the conventional cell
Cell: a = 6.653 Å, b = 8.639 Å, c = 10.018 Å, α = 92.75 °, β = 90.44 °, γ = 91.08 °
Na ×1 at 0.2111 0.0848 0.6152; neighbours 6 O at 2.17–2.92 Å
Na ×1 at 0.9942 0.2463 0.3665; neighbours 7 O at 2.29–2.73 Å
Na ×1 at 0.9922 0.2585 0.8760; neighbours 7 O at 2.20–2.97 Å
Na ×1 at 0.4952 0.2540 0.8716; neighbours 7 O at 2.21–3.03 Å
Na ×1 at 0.5047 0.7494 0.1305; neighbours 7 O at 2.30–2.66 Å
Na ×1 at 0.5084 0.7562 0.6304; neighbours 7 O at 2.31–2.78 Å
Li ×1 at 0.2549 0.0974 0.1109; neighbours 4 O at 2.02–2.23 Å
Li ×1 at 0.4529 0.2807 0.3756; neighbours 4 O at 2.01–2.19 Å
Li ×1 at 0.9872 0.7400 0.1252; neighbours 5 O at 2.05–2.29 Å
Li ×1 at 0.9744 0.7246 0.6274; neighbours 5 O at 2.04–2.45 Å
Li ×1 at 0.7656 0.8973 0.3797; neighbours 4 O at 1.93–2.21 Å
Li ×1 at 0.7706 0.8959 0.8905; neighbours 4 O at 1.94–2.20 Å
Mn ×1 at 0.7448 0.3575 0.1182; neighbours 6 O at 2.09–2.62 Å
Mn ×1 at 0.7405 0.3616 0.6055; neighbours 5 O at 2.09–2.15 Å
Mn ×1 at 0.2415 0.6511 0.3892; neighbours 6 O at 2.10–2.31 Å
Mn ×1 at 0.2480 0.6467 0.8917; neighbours 6 O at 2.09–2.40 Å
P ×1 at 0.2461 0.4067 0.1458; neighbours 4 O at 1.53–1.55 Å
P ×1 at 0.2427 0.4186 0.6376; neighbours 4 O at 1.53 Å
P ×1 at 0.7490 0.5934 0.3574; neighbours 4 O at 1.54 Å
P ×1 at 0.7541 0.5956 0.8632; neighbours 4 O at 1.53–1.55 Å
C ×1 at 0.7578 0.0430 0.1420; neighbours 3 O at 1.29 Å
C ×1 at 0.7750 0.0415 0.6433; neighbours 3 O at 1.28 Å
C ×1 at 0.2576 0.9475 0.3432; neighbours 3 O at 1.28 Å
C ×1 at 0.2470 0.9503 0.8647; neighbours 3 O at 1.27–1.29 Å
O ×1 at 0.2698 0.0900 0.3123; neighbours 1 C at 1.28 Å, 2 Li at 2.02–2.10 Å, 1 Na at 2.35 Å
O ×1 at 0.2348 0.0932 0.8401; neighbours 1 C at 1.27 Å, 3 Na at 2.20–2.26 Å
O ×1 at 0.7531 0.0719 0.0172; neighbours 1 C at 1.29 Å, 1 Li at 1.94 Å, 1 Mn at 2.62 Å, 2 Na at 2.70–2.80 Å
O ×1 at 0.7957 0.0599 0.5181; neighbours 1 C at 1.28 Å, 1 Li at 1.93 Å, 2 Na at 2.61–2.92 Å
O ×1 at 0.7367 0.1538 0.2308; neighbours 1 C at 1.29 Å, 1 Mn at 2.14 Å, 1 Na at 2.29 Å
O ×1 at 0.7391 0.1600 0.7226; neighbours 1 C at 1.29 Å, 1 Mn at 2.15 Å, 2 Na at 2.34–2.39 Å
O ×1 at 0.0612 0.3053 0.1054; neighbours 1 P at 1.54 Å, 1 Mn at 2.16 Å, 1 Li at 2.23 Å, 2 Na at 2.36–2.73 Å
O ×1 at 0.4282 0.3131 0.0978; neighbours 1 P at 1.54 Å, 1 Mn at 2.14 Å, 1 Li at 2.18 Å, 1 Na at 2.35 Å
O ×1 at 0.0544 0.3255 0.5908; neighbours 1 P at 1.53 Å, 1 Mn at 2.12 Å, 3 Na at 2.35–2.97 Å
O ×1 at 0.4224 0.3257 0.5823; neighbours 1 P at 1.54 Å, 1 Li at 2.10 Å, 1 Mn at 2.14 Å, 2 Na at 2.53–3.03 Å
O ×1 at 0.2556 0.4267 0.3002; neighbours 1 P at 1.55 Å, 1 Li at 2.01 Å, 1 Mn at 2.10 Å, 1 Na at 2.43 Å
O ×1 at 0.7233 0.4273 0.4044; neighbours 1 P at 1.54 Å, 1 Mn at 2.12 Å, 1 Li at 2.19 Å, 1 Na at 2.43 Å
O ×1 at 0.2517 0.4287 0.7916; neighbours 1 P at 1.54 Å, 1 Mn at 2.09 Å, 2 Na at 2.39–2.43 Å
O ×1 at 0.7451 0.4340 0.9188; neighbours 1 P at 1.53 Å, 1 Mn at 2.13 Å, 2 Na at 2.29 Å
O ×1 at 0.2413 0.5678 0.0891; neighbours 1 P at 1.53 Å, 1 Mn at 2.12 Å, 1 Li at 2.29 Å, 1 Na at 2.35 Å
O ×1 at 0.7857 0.5805 0.2053; neighbours 1 P at 1.54 Å, 1 Mn at 2.09 Å, 1 Li at 2.10 Å, 1 Na at 2.52 Å
O ×1 at 0.2421 0.5846 0.5900; neighbours 1 P at 1.53 Å, 1 Mn at 2.12 Å, 1 Li at 2.20 Å, 1 Na at 2.31 Å
O ×1 at 0.7735 0.5768 0.7093; neighbours 1 P at 1.55 Å, 1 Li at 2.04 Å, 1 Mn at 2.09 Å, 1 Na at 2.52 Å
O ×1 at 0.5643 0.6932 0.3863; neighbours 1 P at 1.54 Å, 1 Mn at 2.17 Å, 1 Li at 2.20 Å, 2 Na at 2.51–2.66 Å
O ×1 at 0.9246 0.6839 0.4274; neighbours 1 P at 1.54 Å, 2 Li at 2.04–2.21 Å, 1 Mn at 2.17 Å
O ×1 at 0.5681 0.6918 0.8973; neighbours 1 P at 1.54 Å, 1 Mn at 2.16 Å, 1 Li at 2.20 Å, 2 Na at 2.41–2.78 Å
O ×1 at 0.9327 0.6940 0.9207; neighbours 1 P at 1.54 Å, 2 Li at 2.10 Å, 1 Mn at 2.16 Å
O ×1 at 0.2220 0.8398 0.2519; neighbours 1 C at 1.29 Å, 1 Li at 2.15 Å, 1 Mn at 2.19 Å, 1 Na at 2.37 Å
O ×1 at 0.2416 0.8467 0.7670; neighbours 1 C at 1.29 Å, 1 Mn at 2.18 Å, 2 Na at 2.37–2.63 Å, 1 Li at 2.45 Å
O ×1 at 0.2796 0.9068 0.4636; neighbours 1 C at 1.28 Å, 2 Na at 2.17–2.65 Å, 1 Mn at 2.31 Å
O ×1 at 0.2639 0.9082 0.9853; neighbours 1 C at 1.28 Å, 1 Li at 2.02 Å, 1 Mn at 2.40 Å, 1 Na at 2.61 Å
O ×1 at 0.7824 0.9047 0.1805; neighbours 1 C at 1.29 Å, 2 Li at 2.00–2.05 Å, 1 Na at 2.30 Å
O ×1 at 0.7915 0.9076 0.6927; neighbours 1 C at 1.29 Å, 2 Li at 1.99–2.10 Å, 1 Na at 2.34 Å
Volume 287.5 Å³ per formula unit, formation energy −59.93 eV per formula unit